# Lowest-energy products of mixtures of solids, 0 K (computed, machine-learned potential)

HF + Au: no products of lower energy found
TcO2 + PuO2: no products of lower energy found
3 MnF4 + 4 Er ⟶ 3 Mn + 4 ErF3   -36.30 ± 0.4 eV
3 MgTe + 2 Er ⟶ 3 Mg + Er2Te3   -1.80 ± 0.3 eV
9 Nb2O5 + As2O5 ⟶ 2 Nb9AsO25   -0.88 ± 0.7 eV
Sc2S3 + Ho2S3 ⟶ 2 HoScS3   -0.13 ± 0.2 eV
Dy2Te3 + Ga: no products of lower energy found
Rb2S + Ac2S3: no products of lower energy found

* * *

ReCl4 + YbCl3: no products of lower energy found
ReF7 + ThF4: no products of lower energy found
SmBr3 + GeBr4: no products of lower energy found
Pm2O3 + U: no products of lower energy found
BI3 + BeI2: no products of lower energy found
NiBr2 + CeBr3: no products of lower energy found

* * *

AgCl + CCl4: no products of lower energy found

6 EuCl3 + 2 Al ⟶ 5 EuCl2 + EuAl2Cl8
Formation energies (kcal/mol): EuCl3 -221.9; Al 0.0; EuCl2 -197.3; EuAl2Cl8 -543.7.
ΔE = 5×(-197.3) + 1×(-543.7) − 6×(-221.9) − 2×(0.0) ≈ -199 ± 12 kcal/mol

* * *

4 SmF3 + Th ⟶ 4 SmF2 + ThF4
Formation energies (kJ/mol): SmF3 -1693; Th 0; SmF2 -1181; ThF4 -2115.
ΔE = 4×(-1181) + 1×(-2115) − 4×(-1693) − 1×(0) = -67 ± 30 kJ/mol

CrN + DyN: no products of lower energy found

Er2Te3 + 21 In2Te3 ⟶ 2 ErTe3 + 6 In7Te10
Formation energies (kJ/mol): Er2Te3 -796.49; In2Te3 -189.76; ErTe3 -413.00; In7Te10 -663.79.
ΔE = 2×(-413.00) + 6×(-663.79) − 1×(-796.49) − 21×(-189.76) ≈ -27 ± 120 kJ/mol

* * *

SnS + Mn → Sn + MnS
Formation energies (kJ/mol): SnS -102.4; Mn 0.0; Sn 0.0; MnS -218.6.
ΔE = 1×(0.0) + 1×(-218.6) − 1×(-102.4) − 1×(0.0) ≈ -116 ± 10 kJ/mol

7 Al2Te3 + Pb → 2 Al7Te10 + PbTe
Formation energies (kJ/mol): Al2Te3 -272.8; Pb 0.0; Al7Te10 -925.7; PbTe -67.3.
ΔE = 2×(-925.7) + 1×(-67.3) − 7×(-272.8) − 1×(0.0) ≈ -9 ± 130 kJ/mol

3 IrSe2 + 5 Bi → Bi2Se3 + 3 BiIrSe
Formation energies (kJ/mol): IrSe2 -112.0; Bi 0.0; Bi2Se3 -147.5; BiIrSe -88.4.
ΔE = 1×(-147.5) + 3×(-88.4) − 3×(-112.0) − 5×(0.0) ≈ -77 ± 50 kJ/mol

3 MoSe2 + 4 Gd → 3 Mo + 2 Gd2Se3
Formation energies (kJ/mol): MoSe2 -221.0; Gd 0.0; Mo 0.0; Gd2Se3 -1044.3.
ΔE = 3×(0.0) + 2×(-1044.3) − 3×(-221.0) − 4×(0.0) ≈ -1426 ± 50 kJ/mol

CuCl2 + SbCl3: no products of lower energy found

WF6 + IrF4: no products of lower energy found

PuTe2 + Mg → MgTe + PuTe
Formation energies (kJ/mol): PuTe2 -371.1; Mg 0.0; MgTe -207.5; PuTe -278.9.
ΔE = 1×(-207.5) + 1×(-278.9) − 1×(-371.1) − 1×(0.0) ≈ -115 ± 15 kJ/mol

NaCl + Li: no products of lower energy found

4 PtS2 + 12 FeS → FePt + FePt3 + 10 FeS2
Formation energies (kJ/mol): PtS2 -107.21; FeS -89.69; FePt -56.12; FePt3 -97.06; FeS2 -167.95.
ΔE = 1×(-56.12) + 1×(-97.06) + 10×(-167.95) − 4×(-107.21) − 12×(-89.69) ≈ -328 ± 80 kJ/mol

TmI3 + Nb: no products of lower energy found

* * *

Yb2S3 + Sn = SnS + 2 YbS   -36 ± 20 kJ/mol
HgF2 + Cd = Hg + CdF2   -259 ± 8 kJ/mol